Crystal structures (calculated, from a machine-learned potential, ±0.05 eV/atom)

Ca2TlGa
Space group Amm2 (No. 38), 8 atoms in the conventional cell
Cell: a = 4.625 Å, b = 4.072 Å, c = 11.653 Å
Ca ×2 at 0.0000 0.5000 0.8527
Ca ×2 at 0.5000 0.5000 0.1451
Tl ×2 at 0.5000 0.0000 0.9250
Ga ×2 at 0.0000 0.0000 0.0769
Volume 109.7 Å³ per formula unit, formation energy -0.476 eV/atom

CoSm2MnO6
Space group P2_1/c (No. 14), 20 atoms in the conventional cell
Cell: a = 5.314 Å, b = 5.588 Å, c = 9.224 Å, β = 124.99 °
Sm ×4 at 0.2661 0.4352 0.7503
Mn ×2 at 0.0000 0.0000 0.5000
Co ×2 at 0.5000 0.5000 0.5000
O ×4 at 0.1465 0.0291 0.7416
O ×4 at 0.7644 0.2122 0.9490
O ×4 at 0.3393 0.1885 0.5469
Volume 112.2 Å³ per formula unit, formation energy -2.810 eV/atom

Ba2Mn3AlO8
Space group I-4m2 (No. 119), 28 atoms in the conventional cell
Cell: a = 3.828 Å, c = 25.280 Å
Ba ×4 at 0.5000 0.0000 0.3291
Mn ×4 at 0.0000 0.5000 0.4180
Mn ×2 at 0.5000 0.0000 0.7500
Al ×2 at 0.0000 0.0000 0.5000
O ×4 at 0.0000 0.5000 0.4897
O ×4 at 0.0000 0.0000 0.4239
O ×4 at 0.5000 0.5000 0.7493
O ×4 at 0.0000 0.5000 0.3441
Volume 185.2 Å³ per formula unit, formation energy -2.530 eV/atom

LiHf8N8O4
Space group P1 (No. 1), 21 atoms in the conventional cell
Cell: a = 5.391 Å, b = 5.421 Å, c = 10.355 Å, α = 76.37 °, β = 87.04 °, γ = 62.06 °
Li ×1 at 0.7156 0.7766 0.4410
Hf ×1 at 0.6429 0.7974 0.7219
Hf ×1 at 0.0510 0.8867 0.2170
Hf ×1 at 0.6728 0.6923 0.0314
Hf ×1 at 0.9769 0.1979 0.4810
Hf ×1 at 0.2820 0.5570 0.5374
Hf ×1 at 0.0016 0.1061 0.7839
Hf ×1 at 0.3270 0.3783 0.9542
Hf ×1 at 0.3782 0.2275 0.2550
N ×1 at 0.2499 0.8712 0.6420
N ×1 at 0.3628 0.0380 0.8742
N ×1 at 0.0903 0.5121 0.3666
N ×1 at 0.9312 0.4964 0.6182
N ×1 at 0.6578 0.9952 0.1178
N ×1 at 0.9505 0.7349 0.8700
N ×1 at 0.3077 0.8939 0.3744
N ×1 at 0.3433 0.6057 0.1097
O ×1 at 0.6561 0.4279 0.8666
O ×1 at 0.6426 0.1834 0.6167
O ×1 at 0.0462 0.2905 0.1116
O ×1 at 0.7326 0.1289 0.3591
Volume 259.2 Å³ per formula unit, formation energy -2.163 eV/atom

Dy2Fe17C3
Space group P6_3/mmc (No. 194), 44 atoms in the conventional cell
Cell: a = 8.637 Å, c = 8.335 Å
Dy ×2 at 0.6667 0.3333 0.7500
Dy ×2 at 0.0000 0.0000 0.7500
Fe ×12 at 0.0519 0.6714 0.7500
Fe ×4 at 0.6667 0.3333 0.1076
Fe ×12 at 0.3371 0.1686 0.5196
Fe ×6 at 0.0000 0.5000 0.5000
C ×6 at 0.3307 0.1654 0.7500
Volume 269.3 Å³ per formula unit, formation energy -0.057 eV/atom
Same arrangement of atoms: Y2Mn17C3, Lu2Mn17C3, Er2Mn17C3, Tm2Mn17C3

MnFe3V2P6O24
Space group P1 (No. 1), 36 atoms in the conventional cell
Cell: a = 8.183 Å, b = 8.300 Å, c = 8.381 Å, α = 61.22 °, β = 62.10 °, γ = 62.17 °
Mn ×1 at 0.1392 0.1471 0.1464
V ×1 at 0.0011 0.9985 0.9983
V ×1 at 0.5003 0.5002 0.5007
Fe ×1 at 0.6471 0.6445 0.6477
Fe ×1 at 0.8555 0.8546 0.8515
Fe ×1 at 0.3556 0.3533 0.3521
P ×1 at 0.9485 0.2501 0.5500
P ×1 at 0.5446 0.9551 0.2491
P ×1 at 0.2511 0.5467 0.9528
P ×1 at 0.7517 0.4521 0.0505
P ×1 at 0.4527 0.0453 0.7465
P ×1 at 0.0507 0.7516 0.4521
O ×1 at 0.5032 0.1078 0.3228
O ×1 at 0.3264 0.5052 0.1061
O ×1 at 0.1058 0.3264 0.5044
O ×1 at 0.9364 0.0946 0.7539
O ×1 at 0.9819 0.1774 0.4025
O ×1 at 0.7425 0.4065 0.5681
O ×1 at 0.7506 0.9403 0.0964
O ×1 at 0.5568 0.7504 0.4042
O ×1 at 0.8264 0.6073 0.0087
O ×1 at 0.4034 0.5639 0.7506
O ×1 at 0.9100 0.2484 0.0646
O ×1 at 0.6033 0.0009 0.8294
O ×1 at 0.3876 0.0016 0.1729
O ×1 at 0.0944 0.7492 0.9389
O ×1 at 0.5969 0.4350 0.2510
O ×1 at 0.1787 0.3874 0.9978
O ×1 at 0.4407 0.2508 0.5935
O ×1 at 0.2459 0.0557 0.8941
O ×1 at 0.2561 0.5974 0.4356
O ×1 at 0.0066 0.8187 0.6096
O ×1 at 0.0663 0.9111 0.2490
O ×1 at 0.8954 0.6787 0.4874
O ×1 at 0.6822 0.4935 0.8929
O ×1 at 0.5044 0.8925 0.6682
Volume 418.9 Å³ per formula unit, formation energy -2.321 eV/atom